## Crystal structures (computed, ±0.05 eV per atom)

Ba2ZnCuBi2F14
Space group C2/c (No. 15), 80 atoms in the conventional cell
Cell: a = 14.258 Å, b = 5.124 Å, c = 16.440 Å, β = 91.40 °
Ba ×8 at 0.8189 0.0771 0.6323; neighbours 10 F at 2.62–3.47 Å
Zn ×4 at 0.5000 0.0502 0.7500; neighbours 4 F at 1.91–1.93 Å
Cu ×4 at 0.0000 0.5000 0.0000; neighbours 4 F at 1.90–1.94 Å
Bi ×8 at 0.8924 0.0400 0.8798; neighbours 7 F at 2.18–2.57 Å
F ×8 at 0.5185 0.6720 0.3279; neighbours 1 Zn at 1.93 Å, 1 Bi at 2.28 Å, 1 Ba at 2.71 Å
F ×8 at 0.8601 0.3258 0.4402; neighbours 1 Bi at 2.18 Å, 2 Ba at 2.83–3.47 Å
F ×8 at 0.7566 0.6027 0.5983; neighbours 1 Bi at 2.19 Å, 2 Ba at 2.64–2.89 Å
F ×8 at 0.9683 0.3534 0.6021; neighbours 1 Cu at 1.90 Å, 1 Bi at 2.57 Å, 1 Ba at 2.62 Å
F ×8 at 0.8225 0.8275 0.7810; neighbours 1 Bi at 2.18 Å, 2 Ba at 2.76–2.81 Å
F ×8 at 0.8956 0.3210 0.7631; neighbours 1 Zn at 1.91 Å, 1 Bi at 2.40 Å, 1 Ba at 2.70 Å
F ×8 at 0.5740 0.3130 0.9832; neighbours 1 Cu at 1.94 Å, 1 Bi at 2.41 Å, 1 Ba at 2.81 Å
Volume 300.2 Å³ per formula unit, formation energy -57.23 eV per formula unit

---

Sr2MgCuO2F2
Space group Pm (No. 6), 8 atoms in the conventional cell
Cell: a = 3.884 Å, b = 3.930 Å, c = 8.784 Å, β = 102.67 °
Sr ×1 at 0.4048 0.0000 0.3123; neighbours 4 F at 2.39–2.49 Å, 2 O at 2.48 Å
Sr ×1 at 0.0771 0.5000 0.6588; neighbours 4 F at 2.42–2.53 Å, 1 O at 2.58 Å
Mg ×1 at 0.7665 0.5000 0.0304; neighbours 4 O at 2.03–2.15 Å
Cu ×1 at 0.2261 0.0000 0.9413; neighbours 2 O at 1.97 Å
O ×1 at 0.8158 0.0000 0.1330; neighbours 2 Mg at 2.15 Å, 2 Sr at 2.48 Å
O ×1 at 0.2310 0.5000 0.9596; neighbours 2 Cu at 1.97 Å, 2 Mg at 2.03 Å, 1 Sr at 2.58 Å
F ×1 at 0.9951 0.0000 0.4943; neighbours 4 Sr at 2.42–2.49 Å
F ×1 at 0.4834 0.5000 0.4703; neighbours 4 Sr at 2.39–2.53 Å
Volume 130.8 Å³ per formula unit, formation energy -21.17 eV per formula unit

---

Mg3H2BO5F
Space group Pm (No. 6), 24 atoms in the conventional cell
Cell: a = 8.895 Å, b = 3.109 Å, c = 8.908 Å, β = 119.70 °
Mg ×1 at 0.9724 0.0000 0.3415; neighbours 6 O at 2.05–2.10 Å
Mg ×1 at 0.6652 0.0000 0.6260; neighbours 3 F at 1.95–2.02 Å, 3 O at 2.07–2.09 Å
Mg ×1 at 0.6293 0.5000 0.9668; neighbours 1 F at 2.03 Å, 5 O at 2.06–2.10 Å
Mg ×1 at 0.3744 0.0000 0.0316; neighbours 6 O at 2.00–2.14 Å
Mg ×1 at 0.3486 0.5000 0.3765; neighbours 6 O at 2.02–2.12 Å
Mg ×1 at 0.0370 0.5000 0.6602; neighbours 4 O at 1.98–2.11 Å, 2 F at 2.04 Å
B ×1 at 0.6724 0.5000 0.3342; neighbours 3 O at 1.38 Å
B ×1 at 0.3379 0.0000 0.6683; neighbours 3 O at 1.38 Å
H ×1 at 0.8532 0.0000 0.0033; neighbours 1 O at 0.96 Å
H ×1 at 0.1788 0.0000 0.1597; neighbours 1 O at 0.96 Å
H ×1 at 0.1372 0.5000 0.9651; neighbours 1 O at 0.96 Å
H ×1 at 0.0154 0.5000 0.1695; neighbours 1 O at 0.96 Å
O ×1 at 0.8499 0.5000 0.3994; neighbours 1 B at 1.39 Å, 3 Mg at 2.08–2.10 Å
O ×1 at 0.6094 0.5000 0.4492; neighbours 1 B at 1.39 Å, 3 Mg at 2.08 Å
O ×1 at 0.8020 0.0000 0.0762; neighbours 1 H at 0.96 Å, 3 Mg at 2.06–2.08 Å
O ×1 at 0.5616 0.5000 0.1576; neighbours 1 B at 1.38 Å, 3 Mg at 2.07–2.14 Å
O ×1 at 0.3021 0.0000 0.2108; neighbours 1 H at 0.96 Å, 3 Mg at 2.00–2.04 Å
O ×1 at 0.4501 0.0000 0.8454; neighbours 1 B at 1.39 Å, 3 Mg at 2.08–2.10 Å
O ×1 at 0.2067 0.5000 0.9105; neighbours 1 H at 0.96 Å, 3 Mg at 1.98–2.05 Å
O ×1 at 0.4063 0.0000 0.5584; neighbours 1 B at 1.38 Å, 3 Mg at 2.07–2.12 Å
O ×1 at 0.1603 0.0000 0.6024; neighbours 1 B at 1.39 Å, 3 Mg at 2.08–2.11 Å
O ×1 at 0.0914 0.5000 0.2921; neighbours 1 H at 0.96 Å, 3 Mg at 2.02–2.05 Å
F ×1 at 0.9110 0.0000 0.6974; neighbours 3 Mg at 1.95–2.04 Å
F ×1 at 0.7075 0.5000 0.7878; neighbours 3 Mg at 2.02 Å
Volume 107.0 Å³ per formula unit, formation energy -32.47 eV per formula unit

---

## Crystal structures (±1.2 kcal/mol per atom)

### Y4AlSi2O10F5
Space group Cm (No. 8), 44 atoms in the conventional cell
Cell: a = 8.802 Å, b = 14.903 Å, c = 4.234 Å, β = 105.12 °
Y ×4 at 0.3006 0.8516 0.1281
Y ×4 at 0.6707 0.8679 0.8140
Al ×2 at 0.9963 0.0000 0.9937
Si ×4 at 0.4903 0.6538 0.4828
O ×2 at 0.8020 0.0000 0.1074
O ×4 at 0.3530 0.2918 0.2229
O ×2 at 0.2122 0.0000 0.9356
O ×4 at 0.6178 0.7185 0.7278
O ×4 at 0.5906 0.5918 0.2897
O ×4 at 0.9032 0.0897 0.6923
F ×4 at 0.5670 0.1346 0.2539
F ×4 at 0.3948 0.8600 0.6771
F ×2 at 0.5703 0.0000 0.6515
Volume 268.1 Å³ per formula unit, formation energy -1833 kcal/mol

---

### CeTiGe
Space group P4/nmm (No. 129), 6 atoms in the conventional cell, origin choice 2
Cell: a = 4.100 Å, c = 7.882 Å
Ce ×2 at 0.2500 0.2500 0.3506
Ti ×2 at 0.7500 0.2500 0.0000
Ge ×2 at 0.7500 0.7500 0.2257
Volume 66.2 Å³ per formula unit, formation energy -49 kcal/mol
Same arrangement of atoms: ErTiGe